Relaxed crystal structures (computed, ±1.2 kcal/mol per atom)

GaFeO3
Space group P1 (No. 1), 40 atoms in the conventional cell
Cell: a = 5.069 Å, b = 8.692 Å, c = 9.337 Å, α = 89.90 °, β = 89.94 °, γ = 89.90 °
Ga ×1 at 0.3221 0.9676 0.7973
Ga ×1 at 0.8251 0.8475 0.9983
Ga ×1 at 0.1835 0.8391 0.3070
Ga ×1 at 0.6836 0.6620 0.3067
Ga ×1 at 0.3248 0.6538 0.9983
Ga ×1 at 0.6753 0.3480 0.4985
Ga ×1 at 0.3155 0.3389 0.8076
Ga ×1 at 0.1769 0.1516 0.4995
Fe ×1 at 0.8124 0.8463 0.5839
Fe ×1 at 0.3139 0.6532 0.5839
Fe ×1 at 0.8276 0.5300 0.7966
Fe ×1 at 0.1727 0.4706 0.2974
Fe ×1 at 0.6867 0.3479 0.0837
Fe ×1 at 0.8110 0.1597 0.8073
Fe ×1 at 0.1870 0.1546 0.0840
Fe ×1 at 0.6726 0.0303 0.2967
O ×1 at 0.6520 0.9976 0.7019
O ×1 at 0.9859 0.9879 0.4316
O ×1 at 0.8450 0.8385 0.1965
O ×1 at 0.1550 0.8297 0.6730
O ×1 at 0.4848 0.8332 0.9371
O ×1 at 0.5199 0.8239 0.4236
O ×1 at 0.0196 0.6767 0.4236
O ×1 at 0.9847 0.6688 0.9389
O ×1 at 0.6565 0.6684 0.6722
O ×1 at 0.3458 0.6631 0.1965
O ×1 at 0.4863 0.5131 0.4311
O ×1 at 0.1566 0.4984 0.6999
O ×1 at 0.8425 0.5005 0.2011
O ×1 at 0.5137 0.4884 0.9314
O ×1 at 0.6536 0.3403 0.6967
O ×1 at 0.3432 0.3321 0.1733
O ×1 at 0.0159 0.3306 0.4399
O ×1 at 0.9829 0.3254 0.9260
O ×1 at 0.4790 0.1773 0.9265
O ×1 at 0.5164 0.1690 0.4393
O ×1 at 0.8420 0.1681 0.1708
O ×1 at 0.1619 0.1581 0.6984
O ×1 at 0.0240 0.0092 0.9310
O ×1 at 0.3422 0.0006 0.2011
Volume 51.4 Å³ per formula unit, formation energy -229 kcal/mol

Mg2Si
Space group Fm-3m (No. 225), 12 atoms in the conventional cell
Cell: a = 6.321 Å
Mg ×8 at 0.7500 0.2500 0.2500
Si ×4 at 0.5000 0.0000 0.0000
Volume 63.1 Å³ per formula unit, formation energy -14 kcal/mol
Same arrangement of atoms: AuAl2, Mg2Ni, Ca2Sn, AuGa2

NaEuNbSbO6
Space group F-43m (No. 216), 40 atoms in the conventional cell
Cell: a = 8.096 Å
Na ×4 at 0.0000 0.5000 0.0000
Eu ×4 at 0.0000 0.5000 0.5000
Nb ×4 at 0.2500 0.7500 0.2500
Sb ×4 at 0.7500 0.2500 0.7500
O ×24 at 0.9937 0.7500 0.7500
Volume 132.7 Å³ per formula unit, formation energy -544 kcal/mol
Same arrangement of atoms: KSmEuWO6, CaMgEuNbO6, SrSmCrZrO6, KCaInWO6

Li2Fe3O6
Space group C2/c (No. 15), 44 atoms in the conventional cell
Cell: a = 8.923 Å, b = 5.001 Å, c = 10.232 Å, β = 103.56 °
Li ×8 at 0.8329 0.0885 0.2471
Fe ×8 at 0.8375 0.5043 0.5157
Fe ×4 at 0.0000 0.0000 0.5000
O ×8 at 0.9673 0.6924 0.8981
O ×8 at 0.7989 0.8244 0.3860
O ×8 at 0.8668 0.1471 0.6003
Volume 111.0 Å³ per formula unit, formation energy -437 kcal/mol

Pb3Se2I2O6
Space group C2/c (No. 15), 52 atoms in the conventional cell
Cell: a = 13.427 Å, b = 5.717 Å, c = 14.061 Å, β = 92.63 °
Pb ×4 at 0.5000 0.0733 0.2500
Pb ×8 at 0.2039 0.0215 0.3479
Se ×8 at 0.1049 0.9928 0.6273
I ×8 at 0.1384 0.4900 0.4494
O ×8 at 0.3433 0.2825 0.3031
O ×8 at 0.4851 0.4497 0.1457
O ×8 at 0.1381 0.2317 0.2029
Volume 269.5 Å³ per formula unit, formation energy -303 kcal/mol

K3AlP2
Space group P-1 (No. 2), 48 atoms in the conventional cell
Cell: a = 8.796 Å, b = 11.739 Å, c = 15.052 Å, α = 72.80 °, β = 73.14 °, γ = 72.21 °
K ×2 at 0.3440 0.9166 0.6933
K ×2 at 0.8201 0.3989 0.6939
K ×2 at 0.8109 0.7650 0.6808
K ×2 at 0.2221 0.7488 0.6190
K ×2 at 0.1600 0.4260 0.7561
K ×2 at 0.9799 0.1072 0.5861
K ×2 at 0.5302 0.0850 0.7442
K ×2 at 0.4895 0.5764 0.8410
K ×2 at 0.0317 0.0990 0.8500
K ×2 at 0.5130 0.3790 0.5849
K ×2 at 0.3217 0.0838 0.0269
K ×2 at 0.8282 0.6201 0.9808
Al ×2 at 0.1560 0.3885 0.5096
Al ×2 at 0.4068 0.1424 0.5087
Al ×2 at 0.1495 0.7794 0.9255
Al ×2 at 0.6387 0.2674 0.9458
P ×2 at 0.2176 0.2199 0.6424
P ×2 at 0.3292 0.9855 0.4619
P ×2 at 0.5918 0.6621 0.6060
P ×2 at 0.0940 0.5907 0.5397
P ×2 at 0.9955 0.8271 0.8181
P ×2 at 0.4831 0.2970 0.8437
P ×2 at 0.8410 0.3689 0.9309
P ×2 at 0.3588 0.8747 0.9101
Volume 172.4 Å³ per formula unit, formation energy -82 kcal/mol

Na8Ga3TaSi4P2O24
Space group P1 (No. 1), 126 atoms in the conventional cell
Cell: a = 8.838 Å, b = 8.852 Å, c = 21.388 Å, α = 90.32 °, β = 90.10 °, γ = 119.92 °
Na: neighbours 6 to 8 O at 2.28–3.04 Å
Ta: neighbours 6 O at 1.89–2.09 Å
Ga: neighbours 6 O at 1.86–2.25 Å
Si: neighbours 4 O at 1.59–1.67 Å
P: neighbours 4 O at 1.51–1.57 Å
O: neighbours 0 to 1 P at 1.51–1.57 Å, 0 to 1 Ga at 1.86–2.25 Å, 1 to 3 Na at 2.28–3.04 Å, 0 to 1 Si at 1.59–1.67 Å, 0 to 1 Ta at 1.89–2.09 Å
Volume 483.4 Å³ per formula unit, formation energy -2571 kcal/mol

Li3Mn8O4F12
Space group P-1 (No. 2), 27 atoms in the conventional cell
Cell: a = 6.088 Å, b = 6.260 Å, c = 10.043 Å, α = 89.05 °, β = 72.86 °, γ = 61.46 °
Li ×1 at 0.0000 0.0000 0.0000
Li ×2 at 0.6056 0.2028 0.5785
Mn ×2 at 0.9777 0.7523 0.2803
Mn ×1 at 0.5000 0.5000 0.0000
Mn ×1 at 0.0000 0.5000 0.0000
Mn ×2 at 0.5028 0.7407 0.7540
Mn ×2 at 0.9985 0.7490 0.7476
O ×2 at 0.2147 0.6386 0.8919
O ×2 at 0.7908 0.5823 0.8703
F ×2 at 0.7279 0.8921 0.6379
F ×2 at 0.2528 0.8771 0.6219
F ×2 at 0.2394 0.1000 0.8648
F ×2 at 0.7917 0.1159 0.8648
F ×2 at 0.7241 0.3934 0.6341
F ×2 at 0.2498 0.3956 0.6232
Volume 317.8 Å³ per formula unit, formation energy -1677 kcal/mol